# Crystal structures (calculated, from a machine-learned potential, ±0.04 eV per atom)

NiI2O6
Space group Pbcn (No. 60), 36 atoms in the conventional cell
Cell: a = 14.368 Å, b = 6.829 Å, c = 5.112 Å
Ni ×4; neighbours 6 O at 2.03–2.07 Å
I ×8; neighbours 3 O at 1.79–1.84 Å
O ×8; neighbours 1 I at 1.84 Å, 2 Ni at 2.05 Å
O ×8; neighbours 1 I at 1.82 Å, 1 Ni at 2.03 Å
O ×8; neighbours 1 I at 1.79 Å
Volume 125.4 Å³ per formula unit, formation energy -4.93 eV per formula unit

NiI2O6
Space group P2_12_12_1 (No. 19), 36 atoms in the conventional cell
Cell: a = 5.368 Å, b = 5.452 Å, c = 17.836 Å
Ni ×4; neighbours 6 O at 2.05–2.20 Å
I ×4; neighbours 3 O at 1.80–1.86 Å
I ×4; neighbours 3 O at 1.82–1.83 Å
O ×4; neighbours 1 I at 1.86 Å, 1 Ni at 2.20 Å
O ×4; neighbours 1 I at 1.83 Å, 1 Ni at 2.07 Å
O ×4; neighbours 1 I at 1.82 Å, 1 Ni at 2.08 Å
O ×4; neighbours 1 I at 1.80 Å, 1 Ni at 2.05 Å
O ×4; neighbours 1 I at 1.82 Å, 1 Ni at 2.15 Å
O ×4; neighbours 1 I at 1.83 Å, 1 Ni at 2.06 Å
Volume 130.5 Å³ per formula unit, formation energy -4.76 eV per formula unit

NiI2O6
Space group P2_1 (No. 4), 18 atoms in the conventional cell
Cell: a = 5.414 Å, b = 5.055 Å, c = 9.335 Å, β = 90.19 °
Ni ×2; neighbours 6 O at 2.04–2.09 Å
I ×2; neighbours 3 O at 1.81 Å
I ×2; neighbours 3 O at 1.81 Å
O ×2; neighbours 1 I at 1.81 Å, 1 Ni at 2.04 Å
O ×2; neighbours 1 I at 1.82 Å, 1 Ni at 2.09 Å
O ×2; neighbours 1 I at 1.82 Å, 1 Ni at 2.04 Å
O ×2; neighbours 1 I at 1.81 Å, 1 Ni at 2.05 Å
O ×2; neighbours 1 I at 1.81 Å, 1 Ni at 2.06 Å
O ×2; neighbours 1 I at 1.82 Å, 1 Ni at 2.06 Å
Volume 127.7 Å³ per formula unit, formation energy -5.24 eV per formula unit

NiPr4I5
Space group Pmmn (No. 59), 20 atoms in the conventional cell
Cell: a = 4.106 Å, b = 18.753 Å, c = 8.937 Å
Pr ×4; neighbours 5 I at 3.18–3.32 Å
Pr ×2; neighbours 4 I at 3.30 Å
Pr ×2; neighbours 4 I at 3.24–3.33 Å
Ni ×2
I ×4; neighbours 3 Pr at 3.18–3.24 Å
I ×4; neighbours 4 Pr at 3.24–3.32 Å
I ×2; neighbours 4 Pr at 3.31–3.33 Å
Volume 344.1 Å³ per formula unit, formation energy -12.38 eV per formula unit

NpI4O12
Space group P4_2/n (No. 86), 34 atoms in the conventional cell
Cell: a = 9.865 Å, c = 5.305 Å
Np ×2; neighbours 8 O at 2.33 Å
I ×8; neighbours 3 O at 1.79–1.83 Å
O ×8; neighbours 1 I at 1.83 Å, 1 Np at 2.35 Å
O ×8; neighbours 1 I at 1.79 Å
O ×8; neighbours 1 I at 1.81 Å, 1 Np at 2.33 Å
Volume 258.1 Å³ per formula unit, formation energy -15.40 eV per formula unit

I3O8
Space group P2_1/c (No. 14), 44 atoms in the conventional cell
Cell: a = 7.506 Å, b = 7.711 Å, c = 12.997 Å, β = 120.80 °
I ×4; neighbours 3 O at 1.77–1.99 Å
I ×4; neighbours 3 O at 1.79–1.91 Å
I ×4; neighbours 4 O at 1.80–2.37 Å
O ×4; neighbours 1 I at 1.82 Å
O ×4; neighbours 1 I at 1.77 Å
O ×4; neighbours 2 I at 1.81–2.37 Å
O ×4; neighbours 1 I at 1.79 Å
O ×4; neighbours 2 I at 1.91–1.99 Å
O ×4; neighbours 1 I at 1.93 Å
O ×4; neighbours 1 I at 1.80 Å
O ×4; neighbours 1 I at 1.81 Å
Volume 161.6 Å³ per formula unit, formation energy -0.86 eV per formula unit

I2O5
Space group P2_1/c (No. 14), 28 atoms in the conventional cell
Cell: a = 10.955 Å, b = 5.010 Å, c = 8.114 Å, β = 107.06 °
I ×4; neighbours 4 O at 1.77–2.19 Å
I ×4; neighbours 4 O at 1.78–2.43 Å
O ×4; neighbours 2 I at 1.90–1.96 Å
O ×4; neighbours 1 I at 1.77 Å
O ×4; neighbours 2 I at 1.81–2.43 Å
O ×4; neighbours 1 I at 1.78 Å
O ×4; neighbours 2 I at 1.84–2.19 Å
Volume 106.4 Å³ per formula unit, formation energy -1.75 eV per formula unit

IO6
Space group P2_1 (No. 4), 28 atoms in the conventional cell
Cell: a = 4.421 Å, b = 17.819 Å, c = 6.579 Å, β = 103.72 °
I ×2; neighbours 4 O at 1.75–1.82 Å
I ×2; neighbours 4 O at 1.74–2.40 Å
O ×2; neighbours 1 I at 1.75 Å
O ×2; neighbours 1 I at 1.74 Å
O ×2; neighbours 1 O at 1.22 Å
O ×2; neighbours 1 O at 1.22 Å
O ×2; neighbours 1 O at 1.21 Å
O ×2; neighbours 1 O at 1.21 Å
O ×2; neighbours 1 I at 1.75 Å
O ×2; neighbours 1 I at 1.77 Å
O ×2; neighbours 2 I at 1.82–2.19 Å
O ×2; neighbours 2 I at 1.79–2.40 Å
O ×2; neighbours 1 O at 1.21 Å
O ×2; neighbours 1 O at 1.21 Å
Volume 125.9 Å³ per formula unit, formation energy 0.06 eV per formula unit


# QI, Q = Na, Rb and Cs, space group Fm-3m (No. 225) (±3 kJ/mol per atom)

compound,a (Å),volume per formula unit (Å³),formation energy (kJ/mol)
NaI,6.397,65.4,-290
RbI,7.270,96.1,-333
CsI,7.629,111.0,-344


# Crystal structures

### SmI2
Space group Pbca (No. 61), 24 atoms in the conventional cell
Cell: a = 7.816 Å, b = 15.001 Å, c = 8.185 Å
Sm ×8 at 0.2234 0.3914 0.5524; neighbours 7 I at 3.25–3.37 Å
I ×8 at 0.6637 0.7991 0.6036; neighbours 3 Sm at 3.25–3.35 Å
I ×8 at 0.4936 0.5366 0.7295; neighbours 4 Sm at 3.32–3.37 Å
Volume 120.0 Å³ per formula unit, formation energy -534 kJ/mol

---

### TlSm2I5
Space group P2_1/c (No. 14), 32 atoms in the conventional cell
Cell: a = 9.794 Å, b = 8.794 Å, c = 14.106 Å, β = 90.18 °
Sm ×4 at 0.9974 0.5272 0.3210; neighbours 8 I at 3.35–3.49 Å
Sm ×4 at 0.7483 0.5788 0.0051; neighbours 7 I at 3.20–3.37 Å
Tl ×4 at 0.4937 0.5390 0.3264; neighbours 8 I at 3.46–3.89 Å
I ×4 at 0.4589 0.6700 0.0940; neighbours 2 Sm at 3.20–3.29 Å, 2 Tl at 3.46–3.49 Å
I ×4 at 0.7755 0.3332 0.1816; neighbours 3 Sm at 3.31–3.49 Å, 2 Tl at 3.70–3.89 Å
I ×4 at 0.7648 0.8081 0.2804; neighbours 3 Sm at 3.33–3.41 Å, 2 Tl at 3.57–3.62 Å
I ×4 at 0.7752 0.9607 0.0020; neighbours 3 Sm at 3.36–3.39 Å, 2 Tl at 3.65–3.70 Å
I ×4 at 0.9570 0.1633 0.4015; neighbours 4 Sm at 3.26–3.42 Å
Volume 303.7 Å³ per formula unit, formation energy -1206 kJ/mol

---

### SnI4
Space group Pa-3 (No. 205), 40 atoms in the conventional cell
Cell: a = 12.048 Å
Sn ×8 at 0.1276 0.1276 0.1276; neighbours 4 I at 2.66 Å
I ×8 at 0.2552 0.2552 0.2552; neighbours 1 Sn at 2.66 Å
I ×24 at 0.0026 0.9980 0.2562; neighbours 1 Sn at 2.67 Å
Volume 218.6 Å³ per formula unit, formation energy -204 kJ/mol

---

### SnI2
Space group C2/m (No. 12), 18 atoms in the conventional cell
Cell: a = 14.048 Å, b = 4.403 Å, c = 10.820 Å, β = 92.52 °
Sn ×2 at 0.5000 0.5000 0.0000; neighbours 6 I at 3.13–3.16 Å
Sn ×4 at 0.7651 0.5000 0.3068; neighbours 7 I at 3.01–3.64 Å
I ×4 at 0.5786 0.5000 0.7306; neighbours 3 Sn at 3.15–3.16 Å
I ×4 at 0.8616 0.5000 0.5602; neighbours 3 Sn at 3.01–3.21 Å
I ×4 at 0.8508 0.5000 0.9211; neighbours 4 Sn at 3.13–3.64 Å
Volume 111.4 Å³ per formula unit, formation energy -150 kJ/mol

---

### SnI3
Space group P1 (No. 1), 4 atoms in the conventional cell
Cell: a = 5.363 Å, b = 6.418 Å, c = 6.428 Å, α = 95.09 °, β = 90.03 °, γ = 90.17 °
Sn ×1 at 0.9997 0.9305 0.0675; neighbours 6 I at 2.71–3.83 Å
I ×1 at 0.9985 0.5084 0.9938; neighbours 2 Sn at 2.71–3.78 Å
I ×1 at 0.5000 0.0397 0.9517; neighbours 2 Sn at 2.89 Å
I ×1 at 0.0019 0.0214 0.4870; neighbours 2 Sn at 2.71–3.83 Å
Volume 220.4 Å³ per formula unit, formation energy -100 kJ/mol

---

### Tl4SnI6
Space group Pbam (No. 55), 22 atoms in the conventional cell
Cell: a = 9.725 Å, b = 18.769 Å, c = 4.504 Å
Tl ×4 at 0.6037 0.4202 0.5000; neighbours 7 I at 3.34–3.72 Å
Tl ×4 at 0.7945 0.2045 0.5000; neighbours 8 I at 3.36–3.83 Å
Sn ×2 at 0.5000 0.0000 0.0000; neighbours 6 I at 3.13–3.18 Å
I ×4 at 0.8038 0.0548 0.0000; neighbours 1 Sn at 3.13 Å, 6 Tl at 3.50–3.72 Å
I ×4 at 0.5914 0.2855 0.0000; neighbours 6 Tl at 3.36–3.67 Å
I ×4 at 0.9400 0.3846 0.5000; neighbours 2 Sn at 3.18 Å, 3 Tl at 3.34–3.83 Å
Volume 411.1 Å³ per formula unit, formation energy -654 kJ/mol


# JI3, J = Ce, Pr, Nd, Pm, Sm, Tb, Dy, Ho, Er, Tm and Lu, space group P6_3/mmc (No. 194) (±0.03 eV per atom)

| compound | a (Å) | c (Å) | J–I distance (Å) | formation energy (eV per formula unit) |
| --- | --- | --- | --- | --- |
| CeI3 | 10.470 | 4.149 | 3.14 | −6.30 |
| PrI3 | 10.446 | 4.119 | 3.12 | −6.17 |
| NdI3 | 10.472 | 4.095 | 3.11 | −6.16 |
| PmI3 | 10.484 | 4.075 | 3.10 | −6.23 |
| SmI3 | 10.488 | 4.056 | 3.08 | −6.08 |
| TbI3 | 10.459 | 3.991 | 3.04 | −6.01 |
| DyI3 | 10.485 | 3.985 | 3.04 | −6.05 |
| HoI3 | 10.437 | 3.970 | 3.02 | −6.02 |
| ErI3 | 10.435 | 3.956 | 3.02 | −6.02 |
| TmI3 | 10.454 | 3.937 | 3.00 | −5.93 |
| LuI3 | 10.484 | 3.899 | 2.98 | −5.78 |


# TeI4 with iodides of group 13 (±0.3 eV)

element  reaction              energy per formula unit of product (eV)
Al       AlI3 + TeI4 → AlTeI7  -0.07
Ga       GaI3 + TeI4 → GaTeI7  -0.03
In       InI3 + TeI4 → InTeI7  -0.05


# CaI2 with iodides of the alkali metals (±4 kJ/mol)

{"element": "K", "reaction": "KI + CaI2 -> KCaI3", "energy per formula unit of product (kJ/mol)": "-3"}
{"element": "Rb", "reaction": "RbI + CaI2 -> RbCaI3", "energy per formula unit of product (kJ/mol)": "-10"}
{"element": "Cs", "reaction": "CsI + CaI2 -> CsCaI3", "energy per formula unit of product (kJ/mol)": "-15"}


# CsI with iodides of group 12 (±0.07 eV)

element  reaction                reaction energy per formula unit formed (eV)  change in volume (%)
Zn       ZnI2 + 3 CsI ⟶ Cs3ZnI5  -0.34                                         7.5
Cd       CdI2 + 3 CsI ⟶ Cs3CdI5  -0.20                                         12.0
Hg       HgI2 + 3 CsI ⟶ Cs3HgI5  -0.24                                         7.7